# Crystal structure (computed, ±0.03 eV/atom)

RbTb3F10
Space group Fm-3m (No. 225), 112 atoms in the conventional cell
Cell: a = 11.660 Å
Rb ×8; neighbours 16 F at 2.81–3.23 Å
Tb ×24; neighbours 8 F at 2.23–2.37 Å
F ×48; neighbours 2 Tb at 2.23 Å, 2 Rb at 3.23 Å
F ×32; neighbours 3 Tb at 2.37 Å, 1 Rb at 2.81 Å
Volume 198.1 Å³ per formula unit, formation energy -4.221 eV/atom
Same arrangement of atoms: RbGd3F10, KY3F10, KEr3F10, RbSm3F10